Relaxed crystal structure (calculated, from a machine-learned potential, ±0.05 eV/atom)

Ta3Cr8Al
Space group P3m1 (No. 156), 12 atoms in the conventional cell
Cell: a = 4.881 Å, c = 7.988 Å
Ta ×1 at 0.6667 0.3333 0.4408; neighbours 12 Cr at 2.82–2.87 Å, 3 Al at 2.98 Å, 1 Ta at 3.03 Å
Ta ×1 at 0.6667 0.3333 0.0609; neighbours 12 Cr at 2.85–2.88 Å, 4 Ta at 2.99–3.03 Å
Ta ×1 at 0.0000 0.0000 0.9369; neighbours 12 Cr at 2.86 Å, 1 Al at 2.98 Å, 3 Ta at 2.99 Å
Al ×1 at 0.0000 0.0000 0.5634; neighbours 12 Cr at 2.85–2.86 Å, 4 Ta at 2.98 Å
Cr ×1 at 0.3333 0.6667 0.4999; neighbours 6 Cr at 2.45 Å, 3 Ta at 2.86 Å, 3 Al at 2.86 Å
Cr ×1 at 0.3333 0.6667 0.9995; neighbours 6 Cr at 2.47 Å, 6 Ta at 2.86 Å
Cr ×3 at 0.5033 0.0066 0.7482; neighbours 6 Cr at 2.39–2.49 Å, 4 Ta at 2.82–2.87 Å, 2 Al at 2.85 Å
Cr ×3 at 0.1624 0.3248 0.2513; neighbours 6 Cr at 2.38–2.50 Å, 1 Al at 2.85 Å, 5 Ta at 2.86 Å
Volume 164.8 Å³ per formula unit, formation energy -0.066 eV/atom
Same arrangement of atoms: Zr3Mn8Al, Ta3Ni8Si, Ta3Co8Si, Zr3TiMn8